Relaxed crystal structure (calculated, from a machine-learned potential, ±0.03 eV/atom)

### NaMn4O8
Space group C2/m (No. 12), 26 atoms in the conventional cell
Cell: a = 9.878 Å, b = 5.703 Å, c = 6.524 Å, β = 120.61 °
Na ×2; neighbours 6 O at 2.42 Å
Mn ×2; neighbours 6 O at 1.91 Å
Mn ×4; neighbours 6 O at 1.91 Å
Mn ×2; neighbours 6 O at 1.95 Å
O ×4; neighbours 3 Mn at 1.91 Å
O ×8; neighbours 3 Mn at 1.91–1.95 Å, 1 Na at 2.44 Å
O ×4; neighbours 3 Mn at 1.91–1.95 Å, 1 Na at 2.42 Å
Volume 158.1 Å³ per formula unit, formation energy -1.905 eV/atom